## Relaxed crystal structure (calculated, ±0.05 eV/atom)

### Pr2Co15Al2
Space group R-3m (No. 166), 57 atoms in the conventional cell
Cell: a = 8.398 Å, c = 12.330 Å
Pr ×6 at 0.3333 0.6667 0.3145; neighbours 18 Co at 2.95–3.33 Å, 1 Al at 3.05 Å, 4 Pr at 3.64–4.87 Å
Al ×6 at 0.3333 0.6667 0.5621; neighbours 12 Co at 2.54–2.72 Å, 1 Al at 2.58 Å, 1 Pr at 3.05 Å
Co ×9 at 0.8333 0.1667 0.1667; neighbours 8 Co at 2.40–2.42 Å, 2 Al at 2.54 Å, 2 Pr at 3.33 Å
Co ×18 at 0.9516 0.6182 0.3333; neighbours 8 Co at 2.39–2.60 Å, 2 Al at 2.72 Å, 2 Pr at 3.03 Å
Co ×18 at 0.1651 0.8349 0.1816; neighbours 8 Co at 2.42–2.60 Å, 1 Al at 2.58 Å, 3 Pr at 2.95–3.19 Å
Volume 251.0 Å³ per formula unit, formation energy -0.130 eV/atom